Crystal structures (calculated, ±3 kJ/mol per atom)

### Mg4FeO5
Space group P-1 (No. 2), 40 atoms in the conventional cell
Cell: a = 5.947 Å, b = 7.307 Å, c = 8.925 Å, α = 105.64 °, β = 90.09 °, γ = 90.24 °
Mg ×2 at 0.6251 0.6514 0.4501; neighbours 6 O at 2.07–2.11 Å
Mg ×2 at 0.8750 0.1531 0.9513; neighbours 6 O at 2.07–2.11 Å
Mg ×2 at 0.1229 0.6528 0.4523; neighbours 6 O at 2.07–2.11 Å
Mg ×2 at 0.3733 0.1511 0.9512; neighbours 6 O at 2.08–2.11 Å
Mg ×2 at 0.3742 0.5512 0.1509; neighbours 6 O at 2.10–2.11 Å
Mg ×2 at 0.6260 0.0505 0.6517; neighbours 6 O at 2.09–2.12 Å
Mg ×2 at 0.8762 0.5505 0.1519; neighbours 6 O at 2.07–2.12 Å
Mg ×2 at 0.1242 0.0512 0.6512; neighbours 6 O at 2.07–2.12 Å
Fe ×2 at 0.3756 0.7500 0.7500; neighbours 6 O at 2.10–2.17 Å
Fe ×2 at 0.1258 0.2501 0.2501; neighbours 6 O at 2.11–2.16 Å
O ×2 at 0.1258 0.7498 0.2500; neighbours 6 Mg at 2.09–2.11 Å
O ×2 at 0.3759 0.2498 0.7500; neighbours 6 Mg at 2.10–2.12 Å
O ×2 at 0.3757 0.6484 0.9487; neighbours 1 Fe at 2.10 Å, 5 Mg at 2.11 Å
O ×2 at 0.6246 0.1491 0.4491; neighbours 1 Fe at 2.10 Å, 5 Mg at 2.10–2.12 Å
O ×2 at 0.8746 0.6470 0.9536; neighbours 5 Mg at 2.07–2.11 Å, 1 Fe at 2.15 Å
O ×2 at 0.1258 0.1463 0.4532; neighbours 5 Mg at 2.07–2.10 Å, 1 Fe at 2.15 Å
O ×2 at 0.3702 0.4564 0.3532; neighbours 4 Mg at 2.08–2.11 Å, 2 Fe at 2.11–2.16 Å
O ×2 at 0.6250 0.9597 0.8549; neighbours 4 Mg at 2.07–2.10 Å, 2 Fe at 2.15 Å
O ×2 at 0.8744 0.4590 0.3541; neighbours 4 Mg at 2.07–2.10 Å, 2 Fe at 2.15–2.16 Å
O ×2 at 0.1198 0.9557 0.8524; neighbours 4 Mg at 2.08–2.11 Å, 2 Fe at 2.11–2.17 Å
Volume 93.4 Å³ per formula unit, formation energy -2675 kJ/mol

### Lu2TeO6
Space group P4_2/mnm (No. 136), 18 atoms in the conventional cell
Cell: a = 4.865 Å, c = 9.808 Å
Lu ×4 at 0.5000 0.5000 0.3346; neighbours 6 O at 2.18–2.23 Å
Te ×2 at 0.5000 0.5000 0.0000; neighbours 6 O at 1.92 Å
O ×8 at 0.6841 0.6841 0.1469; neighbours 1 Te at 1.92 Å, 2 Lu at 2.18–2.23 Å
O ×4 at 0.7207 0.7207 0.5000; neighbours 1 Te at 1.92 Å, 2 Lu at 2.22 Å
Volume 116.1 Å³ per formula unit, formation energy -2434 kJ/mol